Crystal structures (computed, ±1.2 kcal/mol per atom)

NaMg6CoO8
Space group P4/mmm (No. 123), 16 atoms in the conventional cell
Cell: a = 4.247 Å, c = 8.316 Å
Na ×1 at 0.0000 0.0000 0.5000; neighbours 6 O at 2.12–2.31 Å
Mg ×1 at 0.5000 0.5000 0.0000; neighbours 6 O at 2.05–2.12 Å
Mg ×1 at 0.5000 0.5000 0.5000; neighbours 6 O at 2.11–2.12 Å
Mg ×4 at 0.0000 0.5000 0.2576; neighbours 6 O at 2.02–2.14 Å
Co ×1 at 0.0000 0.0000 0.0000; neighbours 6 O at 1.85–2.12 Å
O ×2 at 0.0000 0.0000 0.2224; neighbours 1 Co at 1.85 Å, 4 Mg at 2.14 Å, 1 Na at 2.31 Å
O ×2 at 0.5000 0.5000 0.2466; neighbours 6 Mg at 2.05–2.13 Å
O ×2 at 0.0000 0.5000 0.0000; neighbours 4 Mg at 2.12–2.14 Å, 2 Co at 2.12 Å
O ×2 at 0.0000 0.5000 0.5000; neighbours 4 Mg at 2.02–2.12 Å, 2 Na at 2.12 Å
Volume 150.0 Å³ per formula unit, formation energy -970 kcal/mol
Same arrangement of atoms: NaMg6TiO8, SrMg6NiO8, NaMg6YO8, KMg6TiO8

---

LiMgAu2
Space group Fm-3m (No. 225), 16 atoms in the conventional cell
Cell: a = 6.324 Å
Li ×4 at 0.0000 0.5000 0.0000; neighbours 8 Au at 2.74 Å, 6 Mg at 3.16 Å
Mg ×4 at 0.5000 0.5000 0.0000; neighbours 8 Au at 2.74 Å, 6 Li at 3.16 Å
Au ×8 at 0.7500 0.7500 0.7500; neighbours 4 Li at 2.74 Å, 4 Mg at 2.74 Å, 6 Au at 3.16 Å
Volume 63.2 Å³ per formula unit, formation energy -45 kcal/mol
Same arrangement of atoms: LiMnPt2, Tm2MnOs, Ni2CuSn, Ta2NbTc

---

Crystal structure (±0.7 kcal/mol per atom)

CaCr2O4
Space group P3m1 (No. 156), 42 atoms in the conventional cell
Cell: a = 6.115 Å, c = 15.078 Å
Ca ×1 at 0.3333 0.6667 0.9573; neighbours 4 O at 2.14–2.23 Å
Ca ×1 at 0.0000 0.0000 0.6223; neighbours 4 O at 2.15 Å
Ca ×1 at 0.0000 0.0000 0.9984; neighbours 6 O at 2.23–2.35 Å
Ca ×1 at 0.6667 0.3333 0.2888; neighbours 4 O at 2.15–2.19 Å
Ca ×1 at 0.3333 0.6667 0.7131; neighbours 4 O at 2.15–2.22 Å
Ca ×1 at 0.0000 0.0000 0.3745; neighbours 4 O at 2.16–2.20 Å
Cr ×3 at 0.8337 0.1663 0.8296; neighbours 6 O at 1.96–2.15 Å
Cr ×3 at 0.5004 0.4996 0.5004; neighbours 6 O at 1.99–2.03 Å
Cr ×1 at 0.6667 0.3333 0.6652; neighbours 6 O at 1.98–2.02 Å
Cr ×3 at 0.1712 0.8288 0.1709; neighbours 6 O at 1.98–2.10 Å
Cr ×1 at 0.3333 0.6667 0.3378; neighbours 6 O at 1.99–2.01 Å
Cr ×1 at 0.6667 0.3333 0.0472; neighbours 4 O at 1.91–2.05 Å
O ×3 at 0.1517 0.3035 0.8958; neighbours 2 Cr at 1.96 Å, 2 Ca at 2.14–2.23 Å
O ×1 at 0.0000 0.0000 0.7648; neighbours 3 Cr at 2.01 Å, 1 Ca at 2.15 Å
O ×3 at 0.5284 0.4716 0.7534; neighbours 3 Cr at 1.98–2.00 Å, 1 Ca at 2.15 Å
O ×3 at 0.8078 0.6156 0.5750; neighbours 3 Cr at 1.99–2.02 Å, 1 Ca at 2.16 Å
O ×1 at 0.6667 0.3333 0.9112; neighbours 4 Cr at 2.05–2.15 Å
O ×1 at 0.6667 0.3333 0.4339; neighbours 3 Cr at 2.03 Å, 1 Ca at 2.19 Å
O ×3 at 0.1915 0.8085 0.4239; neighbours 3 Cr at 1.99–2.02 Å, 1 Ca at 2.16 Å
O ×3 at 0.4721 0.9443 0.2471; neighbours 3 Cr at 1.98–2.01 Å, 1 Ca at 2.15 Å
O ×1 at 0.3333 0.6667 0.5657; neighbours 3 Cr at 2.03 Å, 1 Ca at 2.22 Å
O ×1 at 0.3333 0.6667 0.1051; neighbours 3 Cr at 1.98 Å, 1 Ca at 2.23 Å
O ×3 at 0.8314 0.1686 0.0993; neighbours 3 Cr at 1.91–2.10 Å, 1 Ca at 2.35 Å
O ×1 at 0.0000 0.0000 0.2286; neighbours 3 Cr at 2.01 Å, 1 Ca at 2.20 Å
Volume 81.4 Å³ per formula unit, formation energy -417 kcal/mol
Same arrangement of atoms: ZnCu2O4